# NiTe2 polymorphs (computed, ±1.9 kJ/mol)

1) P-3m1, 66.7 Å³ per formula unit, energy above the lowest 0.0 kJ/mol; a = 3.845 Å, c = 5.210 Å
   Ni (0.000, 0.000, 0.000): 6 Te at 2.58 Å
   Te (0.333, 0.667, 0.253): 3 Ni at 2.58 Å
2) Pa-3, 64.3 Å³ per formula unit, energy above the lowest 8.5 kJ/mol; a = 6.361 Å
   Ni (0.000, 0.000, 0.500): 6 Te at 2.63 Å
   Te (0.631, 0.369, 0.869): 3 Ni at 2.63 Å, 1 Te at 2.89 Å

# Mixtures of solids and their lowest-energy products at 0 K

NiTe + PuTe2: no products of lower energy found
Bi2S3 + OsS2: no products of lower energy found
BeF2 + AuF3: no products of lower energy found
3 PtO2 + 12 Tl → 3 Tl2O + Tl4O3 + Pt3Tl2   -530 ± 40 kJ/mol
NbCl5 + UCl6: no products of lower energy found
PbCl4 + 4 K → Pb + 4 KCl   -1401 ± 17 kJ/mol
InF3 + Pr → In + PrF3   -639 ± 10 kJ/mol
2 WF6 + 3 U → 2 W + 3 UF4   -2173 ± 30 kJ/mol

# MgNiV2Te2O10 polymorphs (±2 kcal/mol)

a) P1, 193.2 Å³ per formula unit, energy above the lowest 0.0 kcal/mol; a = 5.047 Å, b = 6.396 Å, c = 6.561 Å, α = 77.4 °, β = 69.4 °, γ = 82.8 °
   Mg: 6 O at 1.98–2.36 Å
   V: 6 O at 1.68–2.20 Å
   Ni: 6 O at 1.99–2.25 Å
   Te: 3 O at 1.85–1.92 Å
   O: 0 to 2 V at 1.68–2.20 Å, 0 to 1 Ni at 1.99–2.25 Å, 0 to 1 Mg at 1.98–2.36 Å, 0 to 1 Te at 1.85–1.92 Å

b) P-1, 190.5 Å³ per formula unit, energy above the lowest 14.2 kcal/mol; a = 5.058 Å, b = 6.370 Å, c = 6.472 Å, α = 79.0 °, β = 75.4 °, γ = 72.1 °
   Mg: 4 O at 1.94–2.08 Å
   V: 6 O at 1.74–2.11 Å
   Ni: 6 O at 2.08–2.27 Å
   Te: 3 O at 1.85–1.88 Å
   O: 0 to 2 V at 1.74–2.11 Å, 0 to 1 Ni at 2.08–2.27 Å, 0 to 1 Mg at 1.94–2.08 Å, 0 to 1 Te at 1.85–1.88 Å

c) P1, 205.9 Å³ per formula unit, energy above the lowest 25.5 kcal/mol; a = 5.205 Å, b = 6.542 Å, c = 6.591 Å, α = 83.6 °, β = 79.7 °, γ = 69.0 °
   Mg: 5 O at 1.98–2.06 Å
   V: 6 O at 1.75–2.60 Å
   Ni: 5 O at 1.94–2.10 Å
   Te: 4 O at 1.83–2.43 Å
   O: 0 to 2 V at 1.75–2.60 Å, 0 to 1 Mg at 1.98–2.06 Å, 0 to 1 Ni at 1.94–2.10 Å, 0 to 2 Te at 1.83–2.43 Å

# Isostructural M2TeO2, M = La, Ce, Pr, Nd, Sm, Eu, Gd, Tb, Dy, Ho, Er and Yb, I4/mmm (No. 139) (±0.03 eV per atom)

compound  a (Å)  c (Å)   M–O distance (Å)  formation energy from the elements (eV per formula unit)
La2TeO2   4.097  13.029  2.37              −16.51
Ce2TeO2   4.048  12.817  2.35              −16.46
Pr2TeO2   4.025  12.719  2.33              −16.31
Nd2TeO2   4.001  12.670  2.31              −16.31
Sm2TeO2   3.961  12.544  2.29              −16.19
Eu2TeO2   3.952  12.572  2.28              −14.43
Gd2TeO2   3.932  12.433  2.27              −16.25
Tb2TeO2   3.911  12.333  2.25              −16.35
Dy2TeO2   3.898  12.283  2.24              −16.34
Ho2TeO2   3.881  12.255  2.23              −16.38
Er2TeO2   3.867  12.213  2.22              −16.40
Yb2TeO2   3.847  12.177  2.20              −14.94